Relaxed crystal structures (calculated, machine-learned potential, ±0.7 kcal/mol per atom)

### Al2FeO4
Space group R3m (No. 160), 168 atoms in the conventional cell
Cell: a = 5.737 Å, c = 56.342 Å
Al ×9 at 0.8353 0.6706 0.5422; neighbours 6 O at 1.87–2.05 Å
Al ×3 at 0.6667 0.3333 0.5835; neighbours 6 O at 1.90–1.91 Å
Al ×9 at 0.4998 0.9997 0.6249; neighbours 6 O at 1.90 Å
Al ×3 at 0.3333 0.6667 0.6665; neighbours 6 O at 1.91 Å
Al ×9 at 0.5002 0.0005 0.3748; neighbours 6 O at 1.91 Å
Al ×9 at 0.6626 0.8313 0.4580; neighbours 6 O at 1.89–1.96 Å
Al ×3 at 0.3333 0.6667 0.4162; neighbours 6 O at 1.90 Å
Al ×3 at 0.6667 0.3333 0.4889; neighbours 4 O at 1.81 Å
Fe ×3 at 0.3333 0.6667 0.5109; neighbours 4 O at 1.95–2.00 Å
Fe ×3 at 0.0000 0.0000 0.5007; neighbours 6 O at 2.04–2.13 Å
Fe ×3 at 0.0000 0.0000 0.5944; neighbours 4 O at 1.95–1.97 Å
Fe ×3 at 0.0000 0.0000 0.3435; neighbours 4 O at 1.96 Å
Fe ×3 at 0.6667 0.3333 0.4269; neighbours 4 O at 1.97 Å
Fe ×3 at 0.3333 0.6667 0.5720; neighbours 4 O at 1.98–2.01 Å
Fe ×3 at 0.0000 0.0000 0.6561; neighbours 4 O at 1.97 Å
Fe ×3 at 0.0000 0.0000 0.4065; neighbours 4 O at 1.97–2.02 Å
O ×9 at 0.1540 0.8460 0.5248; neighbours 2 Al at 1.87 Å, 2 Fe at 1.95–2.04 Å
O ×3 at 0.0000 0.0000 0.5598; neighbours 3 Al at 1.91 Å, 1 Fe at 1.95 Å
O ×9 at 0.8127 0.1873 0.6056; neighbours 3 Al at 1.90 Å, 1 Fe at 1.97 Å
O ×9 at 0.9537 0.4769 0.5613; neighbours 3 Al at 1.90 Å, 1 Fe at 1.98 Å
O ×3 at 0.6667 0.3333 0.5213; neighbours 4 Al at 1.82–2.05 Å
O ×3 at 0.6667 0.3333 0.6420; neighbours 3 Al at 1.92 Å, 1 Fe at 1.96 Å
O ×9 at 0.8129 0.1871 0.3554; neighbours 3 Al at 1.91 Å, 1 Fe at 1.98 Å
O ×9 at 0.6257 0.8128 0.6445; neighbours 3 Al at 1.91 Å, 1 Fe at 1.97 Å
O ×3 at 0.3333 0.6667 0.6076; neighbours 3 Al at 1.92 Å, 1 Fe at 2.01 Å
O ×3 at 0.6667 0.3333 0.3919; neighbours 3 Al at 1.91 Å, 1 Fe at 1.97 Å
O ×9 at 0.4785 0.5215 0.4382; neighbours 3 Al at 1.90 Å, 1 Fe at 1.98 Å
O ×9 at 0.6271 0.8135 0.3944; neighbours 3 Al at 1.91 Å, 1 Fe at 1.97 Å
O ×3 at 0.3333 0.6667 0.3579; neighbours 3 Al at 1.91 Å, 1 Fe at 1.98 Å
O ×3 at 0.3333 0.6667 0.4753; neighbours 3 Al at 1.91 Å, 1 Fe at 2.00 Å
O ×9 at 0.3308 0.1654 0.4766; neighbours 3 Al at 1.81–1.96 Å, 1 Fe at 2.13 Å
O ×3 at 0.0000 0.0000 0.4425; neighbours 3 Al at 1.89 Å, 1 Fe at 2.02 Å
Volume 66.9 Å³ per formula unit, formation energy -468 kcal/mol

---

### AlFeO3
Space group R-3 (No. 148), 30 atoms in the conventional cell
Cell: a = 4.884 Å, c = 13.368 Å
Al ×6 at 0.0000 0.0000 0.1518; neighbours 6 O at 1.87–1.95 Å
Fe ×6 at 0.3333 0.6667 0.3080; neighbours 6 O at 1.93–2.12 Å
O ×18 at 0.9652 0.6454 0.0872; neighbours 2 Al at 1.87–1.95 Å, 2 Fe at 1.93–2.12 Å
Volume 46.0 Å³ per formula unit, formation energy -296 kcal/mol

---

### AlFeO3
Space group Pnma (No. 62), 20 atoms in the conventional cell
Cell: a = 5.043 Å, b = 7.255 Å, c = 4.788 Å
Al ×4 at 0.5000 0.5000 0.5000; neighbours 6 O at 1.85–1.96 Å
Fe ×4 at 0.4380 0.2500 0.9747; neighbours 6 O at 1.95–2.25 Å
O ×4 at 0.4370 0.7500 0.6400; neighbours 2 Fe at 1.95–2.05 Å, 2 Al at 1.96 Å
O ×8 at 0.1936 0.0724 0.6896; neighbours 2 Al at 1.85 Å, 2 Fe at 1.98–2.25 Å
Volume 43.8 Å³ per formula unit, formation energy -290 kcal/mol

---

### Al5Fe3O12
Space group Cm (No. 8), 80 atoms in the conventional cell
Cell: a = 9.849 Å, b = 5.689 Å, c = 14.018 Å, β = 90.17 °
Al ×2 at 0.3306 0.0000 0.8332; neighbours 6 O at 1.82–1.96 Å
Al ×4 at 0.2493 0.2493 0.4974; neighbours 6 O at 1.87–1.94 Å
Al ×4 at 0.5863 0.2551 0.8334; neighbours 6 O at 1.81–1.97 Å
Al ×2 at 0.1609 0.0000 0.6591; neighbours 6 O at 1.83–1.98 Å
Al ×4 at 0.4198 0.2465 0.1671; neighbours 6 O at 1.84–1.96 Å
Al ×2 at 0.8418 0.0000 0.3386; neighbours 6 O at 1.83–1.95 Å
Al ×2 at 0.6664 0.0000 0.1674; neighbours 6 O at 1.84–1.96 Å
Fe ×2 at 0.8354 0.0000 0.9615; neighbours 4 O at 1.90 Å
Fe ×2 at 0.5016 0.0000 0.0120; neighbours 6 O at 1.92–2.15 Å
Fe ×2 at 0.5045 0.0000 0.6217; neighbours 4 O at 1.83–1.97 Å
Fe ×2 at 0.1719 0.0000 0.2913; neighbours 4 O at 1.84–1.93 Å
Fe ×2 at 0.8311 0.0000 0.6993; neighbours 4 O at 1.79–1.93 Å
Fe ×2 at 0.4953 0.0000 0.3806; neighbours 4 O at 1.83–1.92 Å
O ×2 at 0.6585 0.0000 0.9060; neighbours 2 Fe at 1.91–2.15 Å, 2 Al at 1.91 Å
O ×2 at 0.5012 0.0000 0.7621; neighbours 3 Al at 1.95 Å, 1 Fe at 1.97 Å
O ×4 at 0.4231 0.7649 0.9060; neighbours 2 Fe at 1.91–2.14 Å, 2 Al at 1.91 Å
O ×2 at 0.3185 0.0000 0.5780; neighbours 3 Al at 1.93 Å, 1 Fe at 1.93 Å
O ×4 at 0.2441 0.7747 0.7496; neighbours 1 Fe at 1.92 Å, 3 Al at 1.93–1.98 Å
O ×2 at 0.1778 0.0000 0.4223; neighbours 1 Fe at 1.84 Å, 2 Al at 1.90 Å
O ×4 at 0.6020 0.2575 0.5843; neighbours 2 Al at 1.83–1.90 Å, 1 Fe at 1.83 Å
O ×2 at 0.1673 0.0000 0.8935; neighbours 3 Al at 1.81 Å
O ×2 at 0.0149 0.0000 0.7480; neighbours 3 Al at 1.91–1.97 Å, 1 Fe at 1.93 Å
O ×2 at 0.9851 0.0000 0.2492; neighbours 3 Al at 1.89–1.95 Å, 1 Fe at 1.93 Å
O ×4 at 0.3984 0.2598 0.4155; neighbours 2 Al at 1.83–1.87 Å, 1 Fe at 1.83 Å
O ×2 at 0.8358 0.0000 0.0968; neighbours 1 Fe at 1.90 Å, 3 Al at 1.93 Å
O ×4 at 0.7612 0.7796 0.2478; neighbours 1 Fe at 1.92 Å, 3 Al at 1.92–1.95 Å
O ×2 at 0.8229 0.0000 0.5716; neighbours 1 Fe at 1.79 Å, 2 Al at 1.91 Å
O ×2 at 0.6817 0.0000 0.4205; neighbours 3 Al at 1.91–1.95 Å, 1 Fe at 1.92 Å
O ×4 at 0.5775 0.7728 0.0978; neighbours 2 Al at 1.84 Å, 1 Fe at 1.92 Å
O ×2 at 0.5021 0.0000 0.2461; neighbours 1 Fe at 1.89 Å, 3 Al at 1.96 Å
O ×2 at 0.3501 0.0000 0.0977; neighbours 2 Al at 1.84 Å, 1 Fe at 1.92 Å
Volume 196.4 Å³ per formula unit, formation energy -1256 kcal/mol

---

### Al2Fe2O7
Space group Fd-3m (No. 227), 88 atoms in the conventional cell, origin choice 2
Cell: a = 9.174 Å
Al ×16 at 0.7500 0.7500 0.5000; neighbours 8 O at 1.99–2.16 Å
Fe ×16 at 0.2500 0.7500 0.5000; neighbours 6 O at 1.84 Å
O ×8 at 0.6250 0.6250 0.6250; neighbours 4 Al at 1.99 Å
O ×48 at 0.6250 0.9061 0.6250; neighbours 2 Fe at 1.84 Å, 2 Al at 2.16 Å
Volume 96.5 Å³ per formula unit, formation energy -497 kcal/mol

---

### AlFe2O4
Space group Fd-3m (No. 227), 56 atoms in the conventional cell, origin choice 2
Cell: a = 8.237 Å
Al ×8 at 0.6250 0.6250 0.1250; neighbours 4 O at 1.79 Å
Fe ×16 at 0.7500 0.0000 0.2500; neighbours 6 O at 2.06 Å
O ×32 at 0.5001 0.2499 0.0001; neighbours 1 Al at 1.79 Å, 3 Fe at 2.06 Å
Volume 69.9 Å³ per formula unit, formation energy -363 kcal/mol